Crystal structures (computed, machine-learned potential, ±0.03 eV/atom)

### Cs2AsTe3
Space group P2_1/c (No. 14), 24 atoms in the conventional cell
Cell: a = 10.704 Å, b = 9.367 Å, c = 11.186 Å, β = 118.42 °
Cs ×4 at 0.2342 0.3916 0.0307
Cs ×4 at 0.2455 0.9100 0.2026
Te ×4 at 0.4978 0.7843 0.6102
Te ×4 at 0.8048 0.5064 0.6511
Te ×4 at 0.0278 0.7227 0.3365
As ×4 at 0.4551 0.6012 0.4241
Volume 246.6 Å³ per formula unit, formation energy -0.744 eV/atom

---

### KNb3VCl11
Space group Pnma (No. 62), 64 atoms in the conventional cell
Cell: a = 12.583 Å, b = 6.762 Å, c = 17.051 Å
K ×4 at 0.9848 0.7500 0.2654
Nb ×8 at 0.7482 0.9574 0.5127
Nb ×4 at 0.6873 0.7500 0.6474
V ×4 at 0.6780 0.7500 0.8366
Cl ×4 at 0.8293 0.7500 0.9289
Cl ×4 at 0.8649 0.7500 0.5907
Cl ×8 at 0.7567 0.9950 0.7460
Cl ×8 at 0.5989 0.4940 0.9200
Cl ×4 at 0.5287 0.7500 0.7447
Cl ×8 at 0.5809 0.0005 0.5827
Cl ×4 at 0.1552 0.7500 0.0816
Cl ×4 at 0.6705 0.7500 0.0848
Volume 362.7 Å³ per formula unit, formation energy -1.635 eV/atom

---

### Rb2AgBiCl6
Space group Fm-3m (No. 225), 40 atoms in the conventional cell
Cell: a = 10.629 Å
Rb ×8 at 0.7500 0.7500 0.2500
Ag ×4 at 0.0000 0.0000 0.0000
Bi ×4 at 0.0000 0.5000 0.0000
Cl ×24 at 0.7511 0.0000 0.0000
Volume 300.2 Å³ per formula unit, formation energy -1.462 eV/atom
Same arrangement of atoms: Cs2LiTaBr6, K2ScInI6, Ba2DyUO6, Ba2MnReO6

---

### Li3FeF6
Space group Pna2_1 (No. 33), 40 atoms in the conventional cell
Cell: a = 9.487 Å, b = 8.393 Å, c = 4.973 Å
Li ×4 at 0.3977 0.4492 0.4976
Li ×4 at 0.3749 0.8591 0.0075
Li ×4 at 0.3516 0.0496 0.5001
Fe ×4 at 0.3713 0.2403 0.9995
F ×4 at 0.4912 0.0827 0.8233
F ×4 at 0.4771 0.2443 0.3286
F ×4 at 0.4780 0.4080 0.8426
F ×4 at 0.2704 0.0582 0.1457
F ×4 at 0.2590 0.2319 0.6803
F ×4 at 0.2486 0.3887 0.1820
Volume 99.0 Å³ per formula unit, formation energy -2.971 eV/atom

---

### YTiF5
Space group P-1 (No. 2), 7 atoms in the conventional cell
Cell: a = 4.267 Å, b = 5.295 Å, c = 5.856 Å, α = 93.41 °, β = 102.43 °, γ = 113.56 °
Y ×1 at 0.0000 0.5000 0.5000
Ti ×1 at 0.0000 0.0000 0.0000
F ×2 at 0.7733 0.2138 0.1636
F ×2 at 0.0973 0.8361 0.2940
F ×1 at 0.5000 0.5000 0.5000
Volume 116.9 Å³ per formula unit, formation energy -3.704 eV/atom

---

### Ba3GaS4Br
Space group Pnma (No. 62), 36 atoms in the conventional cell
Cell: a = 12.311 Å, b = 9.603 Å, c = 8.414 Å
Ba ×4 at 0.5238 0.7500 0.4152
Ba ×8 at 0.6641 0.5202 0.9136
Ga ×4 at 0.8935 0.7500 0.6906
S ×8 at 0.9274 0.5483 0.8136
S ×4 at 0.7126 0.7500 0.6411
S ×4 at 0.9928 0.7500 0.4635
Br ×4 at 0.7668 0.7500 0.1719
Volume 248.7 Å³ per formula unit, formation energy -2.138 eV/atom

---

### RbNdTe2
Space group R-3m (No. 166), 12 atoms in the conventional cell
Cell: a = 4.570 Å, c = 25.190 Å
Rb ×3 at 0.0000 0.0000 0.5000
Nd ×3 at 0.6667 0.3333 0.3333
Te ×6 at 0.6667 0.3333 0.5978
Volume 151.8 Å³ per formula unit, formation energy -1.639 eV/atom

---

### LaTiNbO6
Space group C2 (No. 5), 36 atoms in the conventional cell
Cell: a = 11.121 Å, b = 8.800 Å, c = 5.257 Å, β = 115.26 °
La ×2 at 0.0000 0.1894 0.5000
La ×2 at 0.0000 0.8126 0.0000
Ti ×4 at 0.7649 0.4170 0.8000
Nb ×4 at 0.2293 0.5811 0.6927
O ×4 at 0.6409 0.5379 0.9063
O ×4 at 0.3596 0.4624 0.5926
O ×4 at 0.8602 0.4164 0.2113
O ×4 at 0.1393 0.5805 0.2827
O ×4 at 0.1456 0.2585 0.2773
O ×4 at 0.8601 0.7453 0.2292
Volume 116.3 Å³ per formula unit, formation energy -3.365 eV/atom